Ternary oxides from Au2O3 and oxides of the alkali metals (computed, ±1.5 kcal/mol)

- Li: reaction Li2O + Au2O3 -> 2 LiAuO2, reaction energy per formula unit formed -14 kcal/mol
- Na: reaction Na2O + Au2O3 -> 2 NaAuO2, reaction energy per formula unit formed -28 kcal/mol
- K: reaction K2O + Au2O3 -> 2 KAuO2, reaction energy per formula unit formed -36 kcal/mol
- Rb: reaction Rb2O + Au2O3 -> 2 RbAuO2, reaction energy per formula unit formed -37 kcal/mol
- Cs: reaction Cs2O + Au2O3 -> 2 CsAuO2, reaction energy per formula unit formed -36 kcal/mol


Ternary oxides from Y2O3 and oxides of group 4 (±18 kJ/mol)

| element | reaction | reaction energy per formula unit formed (kJ/mol) |
| --- | --- | --- |
| Ti | 2 TiO2 + Y2O3 → Y2Ti2O7 | -88 |
| Zr | 2 ZrO2 + Y2O3 → Y2Zr2O7 | 17 |
| Hf | 2 HfO2 + Y2O3 → Y2Hf2O7 | 0 |